# Relaxed crystal structure (computed, ±0.03 eV/atom)

Na6ZnHf7Si6S6O48
Space group P1 (No. 1), 222 atoms in the conventional cell
Cell: a = 8.861 Å, b = 15.424 Å, c = 22.630 Å, α = 90.11 °, β = 90.34 °, γ = 90.01 °
Na: neighbours 5 to 9 O at 2.26–3.00 Å
Hf: neighbours 6 O at 1.89–2.33 Å
Zn: neighbours 5 to 6 O at 1.91–2.27 Å
Si: neighbours 4 O at 1.58–1.66 Å
S: neighbours 4 O at 1.44–1.50 Å
O: neighbours 0 to 1 Si at 1.58–1.66 Å, 0 to 1 Hf at 1.89–2.33 Å, 0 to 3 Na at 2.26–3.00 Å, 0 to 1 S at 1.44–1.50 Å, 0 to 1 Zn at 1.91–2.27 Å
Volume 1030.9 Å³ per formula unit, formation energy -2.696 eV/atom